# Crystal structures of TiMnAs (computed, machine-learned potential, ±1.9 kJ/mol)

A) P-62m, 42.1 Å³ per formula unit, relative energy 0.0 kJ/mol
   Ti: 5 As at 2.63 Å, 6 Mn at 2.81–2.90 Å, 6 Ti at 3.36–3.53 Å
   Mn: 4 As at 2.39–2.46 Å, 4 Mn at 2.78–3.53 Å, 6 Ti at 2.81–2.90 Å
   As: 3 Mn at 2.46 Å, 6 Ti at 2.63 Å
   As: 6 Mn at 2.39 Å, 3 Ti at 2.64 Å

B) P-62m, 47.8 Å³ per formula unit, relative energy 68.8 kJ/mol
   Ti: 4 As at 2.52–2.54 Å, 6 Mn at 2.95–2.98 Å, 4 Ti at 2.99–3.66 Å
   Mn: 5 As at 2.68–2.75 Å, 6 Ti at 2.95–2.98 Å, 6 Mn at 3.56–3.66 Å
   As: 3 Ti at 2.54 Å, 6 Mn at 2.75 Å
   As: 6 Ti at 2.52 Å, 3 Mn at 2.68 Å